Relaxed crystal structure (computed, ±0.7 kcal/mol per atom)

Na5Y2In2P5SO24
Space group P1 (No. 1), 117 atoms in the conventional cell
Cell: a = 8.987 Å, b = 9.024 Å, c = 22.424 Å, α = 90.31 °, β = 90.04 °, γ = 119.76 °
Na: neighbours 5 to 9 O at 2.29–3.04 Å
Y: neighbours 6 O at 2.13–2.35 Å
In: neighbours 6 O at 2.06–2.32 Å
P: neighbours 4 O at 1.51–1.55 Å
S: neighbours 4 O at 1.45–1.48 Å
O: neighbours 0 to 1 S at 1.45–1.48 Å, 0 to 1 Y at 2.13–2.35 Å, 0 to 1 P at 1.51–1.55 Å, 0 to 3 Na at 2.29–3.04 Å, 0 to 1 In at 2.06–2.32 Å
Volume 526.2 Å³ per formula unit, formation energy -2376 kcal/mol